## Reactions of KCl with chlorides of the 5d metals (computed, from a machine-learned potential, ±6 kJ/mol)

element  reaction                 energy per formula unit of product (kJ/mol)
W        WCl4 + 2 KCl = K2WCl6    -40
Re       ReCl4 + 2 KCl = K2ReCl6  -107
Os       OsCl4 + 2 KCl = K2OsCl6  -88

---

## Reactions of K2O with oxides of group 5 (±1.9 kcal/mol)

element,reaction,energy per formula unit of product (kcal/mol)
V,V2O5 + K2O = 2 KVO3,−52
Nb,Nb2O5 + K2O = 2 KNbO3,−47
Ta,Ta2O5 + K2O = 2 KTaO3,−49

---

## Reactions of NdF3 with fluorides of the alkali metals (±1 kcal/mol)

element,reaction,energy per formula unit of product (kcal/mol)
Na,NaF + NdF3 ⟶ NaNdF4,-2
K,KF + NdF3 ⟶ KNdF4,-7
Rb,RbF + NdF3 ⟶ RbNdF4,-7

---

## Reactions of NiF2 with fluorides of the alkali metals (±0.05 eV)

element,reaction,reaction energy per formula unit formed (eV)
Li,2 LiF + NiF2 = Li2NiF4,0.06
K,2 KF + NiF2 = K2NiF4,-0.64
Rb,2 RbF + NiF2 = Rb2NiF4,-0.74

---

## Reactions of K2O with oxides of the pnictogens (±3 kcal/mol)

- P: reaction P2O5 + 3 K2O ⟶ 2 K3PO4, reaction energy per formula unit formed -153 kcal/mol
- As: reaction As2O5 + 3 K2O ⟶ 2 K3AsO4, reaction energy per formula unit formed -129 kcal/mol
- Sb: reaction Sb2O5 + 3 K2O ⟶ 2 K3SbO4, reaction energy per formula unit formed -81 kcal/mol

---

## Reactions of RhF3 with fluorides of the alkali metals (±1.7 kcal/mol)

element: Li, Na, K, Rb
reaction: 3 LiF + RhF3 ⟶ Li3RhF6, 3 NaF + RhF3 ⟶ Na3RhF6, 3 KF + RhF3 ⟶ K3RhF6, 3 RbF + RhF3 ⟶ Rb3RhF6
reaction energy per formula unit formed (kcal/mol): -5, 3, -26, -34
change in volume (%): 6.2, 15.0, 7.7, 4.9